Ca2Sb2O7 polymorphs (computed, ±7 meV/atom)

a) Fd-3m, 136.1 Å³ per formula unit, energy above the lowest 35 meV/atom
   Ca: 8 O at 2.23–2.58 Å
   Sb: 6 O at 1.97 Å
   O: 2 Sb at 1.97 Å, 2 Ca at 2.58 Å
   O: 4 Ca at 2.23 Å
b) Imma, 137.7 Å³ per formula unit, energy above the lowest 0 meV/atom
   Ca: 8 O at 2.42–2.71 Å
   Ca: 8 O at 2.24–2.79 Å
   Sb: 6 O at 1.95 Å
   Sb: 6 O at 1.95–1.99 Å
   O: 2 Sb at 1.95–1.99 Å, 2 Ca at 2.48–2.71 Å
   O: 2 Sb at 1.96 Å, 2 Ca at 2.79 Å
   O: 1 Sb at 1.95 Å, 3 Ca at 2.24–2.42 Å


Relaxed crystal structures (±0.05 eV/atom)

### Ca2VSbO6
Space group Fm-3m (No. 225), 40 atoms in the conventional cell
Cell: a = 7.794 Å
Ca ×8 at 0.7500 0.2500 0.2500; neighbours 12 O at 2.76 Å
V ×4 at 0.0000 0.0000 0.0000; neighbours 6 O at 1.96 Å
Sb ×4 at 0.5000 0.5000 0.5000; neighbours 6 O at 1.93 Å
O ×24 at 0.2480 0.5000 0.0000; neighbours 1 Sb at 1.93 Å, 1 V at 1.96 Å, 4 Ca at 2.76 Å
Volume 118.4 Å³ per formula unit, formation energy -2.592 eV/atom
Same arrangement of atoms: Rb2NaGaCl6, Cs2CuTaI6, Sr2GdSbO6, Rb2InAuBr6

---

### LiCa2Ge
Space group Fm-3m (No. 225), 16 atoms in the conventional cell
Cell: a = 7.312 Å
Li ×4 at 0.5000 0.0000 0.0000; neighbours 8 Ca at 3.17 Å
Ca ×8 at 0.7500 0.7500 0.2500; neighbours 4 Ge at 3.17 Å, 4 Li at 3.17 Å, 6 Ca at 3.66 Å
Ge ×4 at 0.0000 0.5000 0.5000; neighbours 8 Ca at 3.17 Å
Volume 97.7 Å³ per formula unit, formation energy -0.389 eV/atom
Same arrangement of atoms: Ca2ZnSn, Ac2HgSi, Gd2ZnAl, Tm2TcZn

---

### MgFe2Ti2O6
Space group P-1 (No. 2), 11 atoms in the conventional cell
Cell: a = 5.102 Å, b = 5.176 Å, c = 5.584 Å, α = 95.01 °, β = 110.41 °, γ = 118.21 °
Mg ×1 at 0.0000 0.5000 0.5000; neighbours 6 O at 2.03–2.08 Å
Ti ×2 at 0.3637 0.6687 0.0346; neighbours 6 O at 1.91–2.18 Å, 1 Ti at 2.77 Å
Fe ×2 at 0.7769 0.8881 0.6391; neighbours 4 O at 1.94–2.16 Å
O ×2 at 0.8017 0.7195 0.2854; neighbours 2 Fe at 2.00–2.16 Å, 2 Ti at 2.05–2.16 Å, 1 Mg at 2.06 Å
O ×2 at 0.1267 0.4200 0.2088; neighbours 2 Ti at 1.91–2.18 Å, 1 Mg at 2.03 Å, 1 Fe at 2.05 Å
O ×2 at 0.5389 0.1105 0.2443; neighbours 1 Fe at 1.94 Å, 2 Ti at 2.07 Å, 1 Mg at 2.08 Å
Volume 116.0 Å³ per formula unit, formation energy -2.424 eV/atom

---

### RbCoBr3
Space group P3c1 (No. 158), 30 atoms in the conventional cell
Cell: a = 12.648 Å, c = 6.251 Å
Rb ×6 at 0.0003 0.6664 0.2682; neighbours 12 Br at 3.62–3.98 Å
Co ×2 at 0.0000 0.0000 0.0524; neighbours 6 Br at 2.58 Å
Co ×2 at 0.3333 0.6667 0.0075; neighbours 6 Br at 2.58 Å
Co ×2 at 0.6667 0.3333 0.9919; neighbours 6 Br at 2.58 Å
Br ×6 at 0.6670 0.4963 0.2410; neighbours 2 Co at 2.58 Å, 4 Rb at 3.66–3.94 Å
Br ×6 at 0.8373 0.8372 0.3036; neighbours 2 Co at 2.58 Å, 4 Rb at 3.62–3.98 Å
Br ×6 at 0.1706 0.5038 0.2571; neighbours 2 Co at 2.58 Å, 4 Rb at 3.65–3.85 Å
Volume 144.3 Å³ per formula unit, formation energy -1.252 eV/atom


Relaxed crystal structure (±0.03 eV/atom)

Ca2CoSbO6
Space group P2_1 (No. 4), 20 atoms in the conventional cell
Cell: a = 5.433 Å, b = 7.578 Å, c = 5.597 Å, β = 90.16 °
Ca ×2 at 0.9827 0.2509 0.0627; neighbours 8 O at 2.32–2.69 Å
Ca ×2 at 0.5109 0.2514 0.5454; neighbours 9 O at 2.31–3.08 Å
Co ×2 at 0.9954 0.5115 0.4985; neighbours 6 O at 1.83–2.09 Å
Sb ×2 at 0.5000 0.4991 0.9989; neighbours 6 O at 1.95–1.99 Å
O ×2 at 0.2086 0.5435 0.1936; neighbours 1 Sb at 1.95 Å, 1 Co at 2.08 Å, 3 Ca at 2.37–2.64 Å
O ×2 at 0.3064 0.9489 0.7132; neighbours 1 Sb at 1.96 Å, 1 Co at 2.08 Å, 3 Ca at 2.31–2.72 Å
O ×2 at 0.3089 0.5473 0.7090; neighbours 1 Sb at 1.96 Å, 1 Co at 2.09 Å, 3 Ca at 2.32–2.66 Å
O ×2 at 0.6028 0.7486 0.0339; neighbours 2 Sb at 1.98 Å, 2 Ca at 2.32–2.44 Å
O ×2 at 0.2101 0.9515 0.1974; neighbours 1 Sb at 1.96 Å, 1 Co at 2.09 Å, 3 Ca at 2.35–2.69 Å
O ×2 at 0.0743 0.2474 0.4819; neighbours 2 Co at 1.83–2.05 Å, 3 Ca at 2.40–3.08 Å
Volume 115.2 Å³ per formula unit, formation energy -2.297 eV/atom


Ca2VSbO6 polymorphs (±1.5 kcal/mol)

a) Fm-3m, 118.4 Å³ per formula unit, relative energy 21.4 kcal/mol
   Ca: 12 O at 2.76 Å
   V: 6 O at 1.96 Å
   Sb: 6 O at 1.93 Å
   O: 1 Sb at 1.93 Å, 1 V at 1.96 Å, 4 Ca at 2.76 Å

b) P-1, 115.4 Å³ per formula unit, relative energy 0.0 kcal/mol
   Ca: 8 to 9 O at 2.32–3.11 Å
   V: 6 O at 1.96–2.08 Å
   Sb: 6 O at 1.94–2.00 Å
   O: 0 to 2 Sb at 1.94–2.00 Å, 0 to 2 V at 1.96–2.08 Å, 2 to 3 Ca at 2.32–3.11 Å


Solid-state reactions, energies at 0 K

SbCl5 + NaCl ⟶ NaSbCl6
Formation energies (eV): SbCl5 -4.86; NaCl -4.28; NaSbCl6 -9.48.
ΔE = 1×(-9.48) − 1×(-4.86) − 1×(-4.28) = -0.34 ± 0.06 eV

TiO2 + In2O3 ⟶ In2TiO5
Formation energies (eV): TiO2 -9.833; In2O3 -9.625; In2TiO5 -19.462.
ΔE = 1×(-19.462) − 1×(-9.833) − 1×(-9.625) ≈ 0.00 ± 0.13 eV

4 ZnO + As2O5 ⟶ Zn4As2O9
Formation energies (eV): ZnO -3.65; As2O5 -9.46; Zn4As2O9 -25.93.
ΔE = 1×(-25.93) − 4×(-3.65) − 1×(-9.46) = -1.87 ± 0.2 eV

3 TiO2 + 2 CaO ⟶ Ca2Ti3O8
Formation energies (eV): TiO2 -9.833; CaO -6.584; Ca2Ti3O8 -44.299.
ΔE = 1×(-44.299) − 3×(-9.833) − 2×(-6.584) ≈ -1.63 ± 0.2 eV

3 Ta2O5 + Ho2O3 ⟶ 2 HoTa3O9
Formation energies (eV): Ta2O5 -21.48; Ho2O3 -19.57; HoTa3O9 -42.97.
ΔE = 2×(-42.97) − 3×(-21.48) − 1×(-19.57) = -1.93 ± 0.4 eV

GeO2 + 2 Nd2O3 ⟶ Nd4GeO8
Formation energies (eV): GeO2 -6.012; Nd2O3 -18.724; Nd4GeO8 -44.651.
ΔE = 1×(-44.651) − 1×(-6.012) − 2×(-18.724) ≈ -1.19 ± 0.2 eV

3 B2O3 + Lu2O3 ⟶ 2 LuB3O6
Formation energies (eV): B2O3 -13.42; Lu2O3 -19.87; LuB3O6 -31.11.
ΔE = 2×(-31.11) − 3×(-13.42) − 1×(-19.87) = -2.09 ± 0.3 eV

3 PbO + N2O5 ⟶ Pb3N2O8
Formation energies (eV): PbO -2.253; N2O5 -0.735; Pb3N2O8 -9.614.
ΔE = 1×(-9.614) − 3×(-2.253) − 1×(-0.735) ≈ -2.12 ± 0.4 eV


Mixtures of solids and their lowest-energy products at 0 K

SbCl3 + AlCl3: no products of lower energy found

3 BaO + 3 ReO2 = Re + Ba3Re2O9
Formation energies (eV): BaO −5.729; ReO2 −4.627; Re 0.000; Ba3Re2O9 −34.572.
ΔE = 1×(0.000) + 1×(−34.572) − 3×(−5.729) − 3×(−4.627) ≈ −3.50 ± 0.3 eV


Solid-state reactions, energies at 0 K

SbCl5 + TlCl ⟶ TlSbCl6   -16 ± 1.3 kcal/mol
MnF4 + MgF2 ⟶ MgMnF6   -13 ± 1.3 kcal/mol
3 Bi2Se3 + Rb2Se ⟶ 2 RbBi3Se5   -30 ± 12 kcal/mol
AlCl3 + 3 ICl ⟶ AlI3Cl6   0 ± 1.7 kcal/mol
HfSe2 + Ce2Se3 ⟶ Ce2HfSe5   -7 ± 6 kcal/mol
3 GeO2 + 5 CaO ⟶ Ca5Ge3O11   -76 ± 7 kcal/mol
2 Bi2O3 + Ta2O5 ⟶ Bi4Ta2O11   -24 ± 7 kcal/mol
3 CsF + 2 GaF3 ⟶ Cs3Ga2F9   -52 ± 2 kcal/mol
AuF3 + AgF ⟶ AgAuF4   -21 ± 1 kcal/mol
ZrSe2 + Pr2Se3 ⟶ Pr2ZrSe5   -8 ± 6 kcal/mol


Median bond lengths in relaxed crystals

bond	neighbours	average length, median (Å)	average length, middle 80% (Å)	crystals	example
Sb(III)–Cl	6	2.61	2.60–2.63	22	K3SbCl6